# Relaxed crystal structures (calculated, ±5 kJ/mol per atom)

Mo2ReC
Space group R3m (No. 160), 12 atoms in the conventional cell
Cell: a = 2.946 Å, c = 20.822 Å
Re ×3 at 0.6667 0.3333 0.0588
Mo ×3 at 0.3333 0.6667 0.1655
Mo ×3 at 0.0000 0.0000 0.2749
C ×3 at 0.0000 0.0000 0.0008
Volume 52.2 Å³ per formula unit, formation energy 90 kJ/mol

---

Sm2Mo2C3
Space group C2/m (No. 12), 14 atoms in the conventional cell
Cell: a = 11.386 Å, b = 3.394 Å, c = 5.754 Å, β = 105.79 °
Sm ×4 at 0.6111 0.0000 0.3273
Mo ×4 at 0.8476 0.0000 0.1183
C ×2 at 0.0000 0.0000 0.0000
C ×4 at 0.7278 0.0000 0.7643
Volume 107.0 Å³ per formula unit, formation energy -219 kJ/mol

---

TiMoC2
Space group R-3m (No. 166), 12 atoms in the conventional cell
Cell: a = 3.044 Å, c = 15.079 Å
Ti ×3 at 0.3333 0.6667 0.6667
Mo ×3 at 0.0000 0.0000 0.5000
C ×6 at 0.3333 0.6667 0.4154
Volume 40.3 Å³ per formula unit, formation energy -190 kJ/mol

---

Tm2Mo2C3
Space group C2/m (No. 12), 14 atoms in the conventional cell
Cell: a = 11.257 Å, b = 3.325 Å, c = 5.589 Å, β = 108.55 °
Tm ×4 at 0.6150 0.0000 0.3197
Mo ×4 at 0.8515 0.0000 0.1320
C ×2 at 0.0000 0.0000 0.0000
C ×4 at 0.7684 0.5000 0.2461
Volume 99.2 Å³ per formula unit, formation energy -281 kJ/mol